## Lowest-energy products of mixtures of solids, 0 K (calculated)

PCl3 + BeCl2: no products of lower energy found
TiF4 + Th → Ti + ThF4   -442 ± 11 kJ/mol
LaCl3 + MoCl4: no products of lower energy found
P2S3 + 3 PbS2 → S + Pb3P2S8   -202 ± 50 kJ/mol
2 Na2O + Al → 3 Na + NaAlO2   -312 ± 13 kJ/mol
SnSe + ZrSe2: no products of lower energy found